## Crystal structure (calculated, ±0.05 eV per atom)

### Nd9Ni26P12
Space group P-6m2 (No. 187), 47 atoms in the conventional cell
Cell: a = 14.318 Å, c = 3.834 Å
Nd ×3 at 0.5234 0.4766 0.0000; neighbours 12 Ni at 2.90–3.17 Å, 6 P at 3.07–3.68 Å, 4 Nd at 3.83–4.08 Å
Nd ×3 at 0.2405 0.7595 0.0000; neighbours 5 P at 2.96–3.68 Å, 10 Ni at 3.00–3.13 Å, 6 Nd at 3.83–4.08 Å
Nd ×3 at 0.9091 0.0909 0.5000; neighbours 8 P at 2.94–3.70 Å, 10 Ni at 2.96–3.11 Å, 4 Nd at 3.83–3.90 Å
Ni ×3 at 0.1433 0.8567 0.5000; neighbours 4 P at 2.30–2.32 Å, 4 Ni at 2.75 Å, 4 Nd at 3.08–3.11 Å
Ni ×3 at 0.7323 0.2677 0.0000; neighbours 1 P at 2.16 Å, 10 Ni at 2.44–2.82 Å, 2 Nd at 3.08 Å
Ni ×3 at 0.6112 0.3888 0.5000; neighbours 8 Ni at 2.38–2.51 Å, 2 Nd at 2.90 Å
Ni ×3 at 0.4298 0.5702 0.5000; neighbours 2 P at 2.25 Å, 1 Ni at 2.39 Å, 6 Nd at 3.01–3.03 Å
Ni ×6 at 0.7145 0.7194 0.0000; neighbours 4 P at 2.31–2.34 Å, 4 Ni at 2.64–2.75 Å, 4 Nd at 3.08–3.17 Å
Ni ×6 at 0.4090 0.1206 0.5000; neighbours 3 P at 2.23–2.34 Å, 6 Ni at 2.40–2.75 Å, 3 Nd at 3.03–3.06 Å
Ni ×1 at 0.0000 0.0000 0.0000; neighbours 3 P at 2.28 Å, 6 Nd at 2.96 Å
Ni ×1 at 0.3333 0.6667 0.5000; neighbours 3 Ni at 2.39 Å, 6 Nd at 3.00 Å
P ×3 at 0.8195 0.1805 0.0000; neighbours 7 Ni at 2.16–2.34 Å, 4 Nd at 2.94–3.68 Å
P ×6 at 0.3305 0.9415 0.5000; neighbours 5 Ni at 2.23–2.32 Å, 5 Nd at 2.96–3.70 Å
P ×3 at 0.0919 0.9081 0.0000; neighbours 5 Ni at 2.28–2.34 Å, 5 Nd at 2.97–3.68 Å
Volume 680.6 Å³ per formula unit, formation energy -40.04 eV per formula unit